Crystal structure (calculated, from a machine-learned potential, ±0.03 eV per atom)

MgScVS4
Space group Imma (No. 74), 28 atoms in the conventional cell
Cell: a = 7.372 Å, b = 7.398 Å, c = 10.337 Å
Mg ×4 at 0.0000 0.7500 0.8740; neighbours 4 S at 2.41–2.43 Å
Sc ×4 at 0.5000 0.0000 0.0000; neighbours 6 S at 2.55 Å
V ×4 at 0.7500 0.2500 0.7500; neighbours 6 S at 2.45–2.48 Å
S ×8 at 0.0000 0.0264 0.7470; neighbours 1 Mg at 2.43 Å, 2 V at 2.48 Å, 1 Sc at 2.56 Å
S ×8 at 0.2619 0.2500 0.9867; neighbours 1 Mg at 2.41 Å, 1 V at 2.45 Å, 2 Sc at 2.55 Å
Volume 140.9 Å³ per formula unit, formation energy -11.50 eV per formula unit